Crystal structures (calculated, from a machine-learned potential, ±0.05 eV/atom)

NbMoNi6
Space group Pmm2 (No. 25), 8 atoms in the conventional cell
Cell: a = 4.218 Å, b = 5.051 Å, c = 4.477 Å
Nb ×1 at 0.0000 0.0000 0.6537; neighbours 12 Ni at 2.53–2.61 Å, 4 Mo at 3.56 Å
Ni ×1 at 0.0000 0.5000 0.6680; neighbours 2 Nb at 2.53 Å, 8 Ni at 2.53–2.58 Å, 2 Mo at 2.55 Å
Ni ×1 at 0.5000 0.0000 0.3213; neighbours 8 Ni at 2.50–2.66 Å, 2 Mo at 2.53 Å, 2 Nb at 2.58 Å
Ni ×2 at 0.5000 0.7462 0.8428; neighbours 8 Ni at 2.49–2.66 Å, 2 Mo at 2.54–2.59 Å, 2 Nb at 2.61 Å
Ni ×2 at 0.0000 0.7445 0.1611; neighbours 8 Ni at 2.47–2.58 Å, 2 Nb at 2.56–2.61 Å, 2 Mo at 2.58 Å
Mo ×1 at 0.5000 0.5000 0.3491; neighbours 12 Ni at 2.53–2.59 Å, 4 Nb at 3.56 Å
Volume 95.4 Å³ per formula unit, formation energy -0.200 eV/atom

---

Sc6CoTe2
Space group P-62m (No. 189), 9 atoms in the conventional cell
Cell: a = 7.696 Å, c = 3.743 Å
Sc ×3 at 0.2376 0.0000 0.5000; neighbours 2 Co at 2.62 Å, 2 Te at 3.00 Å, 10 Sc at 3.17–3.74 Å
Sc ×3 at 0.6105 0.0000 0.0000; neighbours 1 Co at 3.00 Å, 4 Te at 3.03 Å, 12 Sc at 3.22–4.12 Å
Co ×1 at 0.0000 0.0000 0.0000; neighbours 9 Sc at 2.62–3.00 Å
Te ×2 at 0.3333 0.6667 0.5000; neighbours 9 Sc at 3.00–3.03 Å
Volume 192.0 Å³ per formula unit, formation energy -0.724 eV/atom
Same arrangement of atoms: Zr6PtSb2, Ho6RhBi2, Sc6RuTe2, Zr6NiTe2

---

Mg2Bi
Space group R32 (No. 155), 18 atoms in the conventional cell
Cell: a = 5.841 Å, c = 15.294 Å
Mg ×9 at 0.6935 0.0268 0.6667; neighbours 4 Bi at 3.11–3.38 Å, 6 Mg at 3.16–3.25 Å
Mg ×3 at 0.6667 0.3333 0.8333; neighbours 6 Mg at 3.16 Å, 6 Bi at 3.38 Å
Bi ×6 at 0.0000 0.0000 0.8502; neighbours 9 Mg at 3.11–3.38 Å, 3 Bi at 3.41 Å
Volume 75.3 Å³ per formula unit, formation energy -0.052 eV/atom

---

K2TlScF6
Space group Fm-3m (No. 225), 40 atoms in the conventional cell
Cell: a = 9.161 Å
K ×8 at 0.7500 0.2500 0.2500; neighbours 12 F at 3.25 Å
Sc ×4 at 0.0000 0.0000 0.0000; neighbours 6 F at 2.00 Å
Tl ×4 at 0.5000 0.5000 0.5000; neighbours 6 F at 2.58 Å
F ×24 at 0.2183 0.5000 0.5000; neighbours 1 Sc at 2.00 Å, 1 Tl at 2.58 Å, 4 K at 3.25 Å
Volume 192.2 Å³ per formula unit, formation energy -3.211 eV/atom
Same arrangement of atoms: CsRb2CoF6, CsRb2MoF6, RbK2GaF6, Sr2LaSbO6

---

Ca7MgMn7TiO24
Space group P1 (No. 1), 40 atoms in the conventional cell
Cell: a = 7.417 Å, b = 7.420 Å, c = 7.429 Å, α = 89.87 °, β = 89.92 °, γ = 89.46 °
Ca ×1 at 0.7733 0.7711 0.2507; neighbours 10 O at 2.31–3.03 Å
Ca ×1 at 0.7722 0.2756 0.2491; neighbours 11 O at 2.28–3.14 Å
Ca ×1 at 0.2732 0.2600 0.2473; neighbours 10 O at 2.28–2.90 Å
Ca ×1 at 0.7257 0.7411 0.7532; neighbours 10 O at 2.29–2.89 Å
Ca ×1 at 0.7360 0.2251 0.7528; neighbours 10 O at 2.29–2.98 Å
Ca ×1 at 0.2310 0.7283 0.7495; neighbours 12 O at 2.29–3.13 Å
Ca ×1 at 0.2240 0.2300 0.7496; neighbours 10 O at 2.30–3.01 Å
Mg ×1 at 0.2669 0.7615 0.2474; neighbours 4 O at 2.07–2.15 Å
Ti ×1 at 0.5000 0.4997 0.5013; neighbours 6 O at 1.92–1.98 Å
Mn ×1 at 0.0034 0.9993 0.4971; neighbours 6 O at 1.86–1.92 Å
Mn ×1 at 0.0030 0.5010 0.4984; neighbours 6 O at 1.86–1.94 Å
Mn ×1 at 0.4972 0.9972 0.4989; neighbours 6 O at 1.85–1.91 Å
Mn ×1 at 0.0035 0.9991 0.0029; neighbours 6 O at 1.86–1.92 Å
Mn ×1 at 0.0030 0.5015 0.0016; neighbours 6 O at 1.89–1.93 Å
Mn ×1 at 0.4970 0.9973 0.0015; neighbours 6 O at 1.88–1.92 Å
Mn ×1 at 0.4979 0.5018 0.0018; neighbours 6 O at 1.88–1.93 Å
O ×1 at 0.9681 0.0368 0.2500; neighbours 2 Mn at 1.87 Å, 3 Ca at 2.28–2.82 Å
O ×1 at 0.0322 0.4533 0.2496; neighbours 2 Mn at 1.89 Å, 3 Ca at 2.28–3.03 Å
O ×1 at 0.4958 0.9362 0.2495; neighbours 2 Mn at 1.90 Å, 1 Mg at 2.15 Å, 2 Ca at 2.39–2.90 Å
O ×1 at 0.4417 0.5425 0.2452; neighbours 1 Mn at 1.88 Å, 1 Ti at 1.98 Å, 1 Mg at 2.07 Å, 3 Ca at 2.45–3.14 Å
O ×1 at 0.0266 0.9631 0.7503; neighbours 2 Mn at 1.90 Å, 4 Ca at 2.30–2.89 Å
O ×1 at 0.9697 0.5494 0.7502; neighbours 2 Mn at 1.92 Å, 4 Ca at 2.29–3.01 Å
O ×1 at 0.4812 0.0459 0.7503; neighbours 2 Mn at 1.90 Å, 4 Ca at 2.32–3.01 Å
O ×1 at 0.5424 0.4698 0.7540; neighbours 1 Mn at 1.88 Å, 1 Ti at 1.92 Å, 4 Ca at 2.30–2.99 Å
O ×1 at 0.7508 0.9538 0.5216; neighbours 2 Mn at 1.91 Å, 4 Ca at 2.34–3.13 Å
O ×1 at 0.7542 0.5412 0.4614; neighbours 1 Mn at 1.89 Å, 1 Ti at 1.94 Å, 3 Ca at 2.32–2.64 Å
O ×1 at 0.2483 0.0500 0.4778; neighbours 2 Mn at 1.86–1.89 Å, 3 Ca at 2.32–3.13 Å
O ×1 at 0.2468 0.4594 0.5387; neighbours 1 Mn at 1.86 Å, 1 Ti at 1.92 Å, 3 Ca at 2.32–2.63 Å
O ×1 at 0.7504 0.9566 0.9796; neighbours 2 Mn at 1.91 Å, 4 Ca at 2.33–3.11 Å
O ×1 at 0.7504 0.5430 0.0414; neighbours 2 Mn at 1.92 Å, 3 Ca at 2.31–2.60 Å
O ×1 at 0.2484 0.0467 0.0223; neighbours 2 Mn at 1.86–1.88 Å, 3 Ca at 2.31–3.12 Å
O ×1 at 0.2505 0.4583 0.9573; neighbours 2 Mn at 1.89 Å, 3 Ca at 2.30–2.61 Å
O ×1 at 0.0612 0.7511 0.4478; neighbours 2 Mn at 1.92–1.94 Å, 1 Mg at 2.13 Å, 2 Ca at 2.58–2.59 Å
O ×1 at 0.9566 0.2513 0.5382; neighbours 2 Mn at 1.91 Å, 3 Ca at 2.29–2.55 Å
O ×1 at 0.4612 0.7542 0.5416; neighbours 1 Mn at 1.85 Å, 1 Ti at 1.93 Å, 2 Ca at 2.31–2.52 Å
O ×1 at 0.5386 0.2456 0.4561; neighbours 1 Mn at 1.90 Å, 1 Ti at 1.93 Å, 3 Ca at 2.33–2.65 Å
O ×1 at 0.0590 0.7505 0.0518; neighbours 2 Mn at 1.92 Å, 1 Mg at 2.12 Å, 2 Ca at 2.59 Å
O ×1 at 0.9595 0.2517 0.9621; neighbours 2 Mn at 1.91–1.92 Å, 3 Ca at 2.29–2.55 Å
O ×1 at 0.4603 0.7509 0.9543; neighbours 2 Mn at 1.88 Å, 2 Ca at 2.29–2.47 Å
O ×1 at 0.5387 0.2488 0.0460; neighbours 2 Mn at 1.92 Å, 3 Ca at 2.31–2.63 Å
Volume 408.8 Å³ per formula unit, formation energy -2.616 eV/atom

---

KSrWSbO6
Space group R3 (No. 146), 30 atoms in the conventional cell
Cell: a = 5.741 Å, c = 16.718 Å
K ×3 at 0.6667 0.3333 0.0587; neighbours 9 O at 2.68–3.38 Å
Sr ×3 at 0.0000 0.0000 0.2136; neighbours 9 O at 2.45–3.32 Å
Sb ×3 at 0.6667 0.3333 0.3033; neighbours 3 O at 1.99 Å
W ×3 at 0.3333 0.6667 0.1652; neighbours 6 O at 1.78–2.16 Å
O ×9 at 0.2441 0.8857 0.1155; neighbours 1 W at 1.78 Å, 1 Sr at 2.45 Å, 2 K at 2.68–3.38 Å
O ×9 at 0.4244 0.4375 0.2489; neighbours 1 Sb at 1.99 Å, 1 W at 2.16 Å, 2 Sr at 2.54–3.32 Å, 1 K at 2.90 Å
Volume 159.1 Å³ per formula unit, formation energy -2.288 eV/atom

---

Tl2HgSnSe4
Space group I-42m (No. 121), 16 atoms in the conventional cell
Cell: a = 7.946 Å, c = 6.861 Å
Tl ×4 at 0.0000 0.5000 0.5000; neighbours 8 Se at 3.34–3.45 Å
Sn ×2 at 0.5000 0.5000 0.0000; neighbours 4 Se at 2.54 Å
Hg ×2 at 0.5000 0.5000 0.5000; neighbours 4 Se at 2.69 Å
Se ×8 at 0.3240 0.3240 0.2334; neighbours 1 Sn at 2.54 Å, 1 Hg at 2.69 Å, 4 Tl at 3.34–3.45 Å
Volume 216.6 Å³ per formula unit, formation energy -0.410 eV/atom
Same arrangement of atoms: Tl2DyInS4, K2CdSnSe4, Tl2HgSiSe4, K2HgSnSe4

---

Mn3AuN
Space group Pm-3m (No. 221), 5 atoms in the conventional cell
Cell: a = 4.016 Å
Mn ×3 at 0.5000 0.0000 0.0000; neighbours 2 N at 2.01 Å, 4 Au at 2.84 Å, 8 Mn at 2.84 Å
Au ×1 at 0.5000 0.5000 0.5000; neighbours 12 Mn at 2.84 Å
N ×1 at 0.0000 0.0000 0.0000; neighbours 6 Mn at 2.01 Å
Volume 64.8 Å³ per formula unit, formation energy -0.397 eV/atom
Same arrangement of atoms: Pd3SnC, Tm3AlN, La3SnN, Ca3PbO

Crystal structures (±6 kJ/mol per atom)

### Mg14NbMo
Space group P-6m2 (No. 187), 16 atoms in the conventional cell
Cell: a = 6.246 Å, c = 9.872 Å
Mg ×3 at 0.0057 0.5029 0.0000; neighbours 10 Mg at 3.04–3.18 Å, 2 Nb at 3.12 Å
Mg ×3 at 0.0002 0.5001 0.5000; neighbours 10 Mg at 3.06–3.13 Å, 2 Mo at 3.12 Å
Mg ×6 at 0.1572 0.8428 0.2538; neighbours 10 Mg at 2.95–3.30 Å, 1 Mo at 2.97 Å, 1 Nb at 3.03 Å
Mg ×2 at 0.6667 0.3333 0.2453; neighbours 12 Mg at 3.04–3.13 Å
Nb ×1 at 0.0000 0.0000 0.0000; neighbours 12 Mg at 3.03–3.12 Å
Mo ×1 at 0.0000 0.0000 0.5000; neighbours 12 Mg at 2.97–3.12 Å
Volume 333.5 Å³ per formula unit, formation energy 296 kJ/mol

---

### Na4GaTaSi3O12
Space group R3c (No. 161), 126 atoms in the conventional cell
Cell: a = 8.927 Å, c = 21.559 Å
Na ×18 at 0.9678 0.6776 0.9110; neighbours 7 O at 2.37–2.96 Å
Na ×6 at 0.6667 0.3333 0.8288; neighbours 6 O at 2.33–2.49 Å
Ta ×6 at 0.6667 0.3333 0.9785; neighbours 6 O at 1.92–2.02 Å
Ga ×6 at 0.6667 0.3333 0.6878; neighbours 6 O at 1.92–2.04 Å
Si ×18 at 0.6261 0.6694 0.9194; neighbours 4 O at 1.59–1.65 Å
O ×18 at 0.8653 0.3533 0.6460; neighbours 1 Si at 1.59 Å, 1 Ga at 1.92 Å, 1 Na at 2.37 Å
O ×18 at 0.4710 0.3096 0.0243; neighbours 1 Si at 1.65 Å, 1 Ta at 1.92 Å, 2 Na at 2.74–2.96 Å
O ×18 at 0.6853 0.1681 0.7484; neighbours 1 Si at 1.60 Å, 1 Ga at 2.04 Å, 3 Na at 2.33–2.39 Å
O ×18 at 0.6387 0.4918 0.9190; neighbours 1 Si at 1.65 Å, 1 Ta at 2.02 Å, 3 Na at 2.48–2.56 Å
Volume 248.0 Å³ per formula unit, formation energy -5623 kJ/mol

---

### Cu4MoW3O16
Space group P1 (No. 1), 24 atoms in the conventional cell
Cell: a = 4.863 Å, b = 6.971 Å, c = 7.992 Å, α = 102.34 °, β = 92.61 °, γ = 90.45 °
Cu ×1 at 0.7568 0.0818 0.4213; neighbours 5 O at 1.95–2.33 Å
Cu ×1 at 0.7537 0.5827 0.9256; neighbours 6 O at 1.94–2.44 Å
Cu ×1 at 0.2467 0.9182 0.5724; neighbours 6 O at 1.94–2.40 Å
Cu ×1 at 0.2459 0.4183 0.0751; neighbours 6 O at 1.94–2.44 Å
Mo ×1 at 0.7467 0.0738 0.8987; neighbours 6 O at 1.74–2.25 Å
W ×1 at 0.7463 0.5736 0.4008; neighbours 6 O at 1.76–2.22 Å
W ×1 at 0.2560 0.9277 0.1008; neighbours 6 O at 1.77–2.24 Å
W ×1 at 0.2544 0.4265 0.5992; neighbours 6 O at 1.76–2.22 Å
O ×1 at 0.5717 0.3326 0.4534; neighbours 1 Cu at 1.95 Å, 2 W at 2.01 Å
O ×1 at 0.5701 0.8326 0.9535; neighbours 1 Cu at 1.94 Å, 1 W at 2.00 Å, 1 Mo at 2.02 Å
O ×1 at 0.4292 0.6679 0.5469; neighbours 1 Cu at 1.94 Å, 2 W at 2.01 Å
O ×1 at 0.4256 0.1667 0.0466; neighbours 1 Cu at 1.94 Å, 1 W at 1.99 Å, 1 Mo at 2.03 Å
O ×1 at 0.5721 0.0518 0.6998; neighbours 1 Mo at 1.74 Å, 1 Cu at 1.96 Å
O ×1 at 0.5746 0.5507 0.1983; neighbours 1 W at 1.76 Å, 2 Cu at 1.95–2.44 Å
O ×1 at 0.4266 0.9476 0.3039; neighbours 1 W at 1.77 Å, 2 Cu at 1.95–2.40 Å
O ×1 at 0.4268 0.4486 0.8014; neighbours 1 W at 1.76 Å, 2 Cu at 1.95–2.44 Å
O ×1 at 0.9472 0.0630 0.1561; neighbours 1 W at 1.80 Å, 1 Mo at 2.25 Å, 1 Cu at 2.33 Å
O ×1 at 0.9465 0.5644 0.6543; neighbours 2 W at 1.81–2.22 Å, 1 Cu at 2.38 Å
O ×1 at 0.0494 0.9364 0.8457; neighbours 1 Mo at 1.78 Å, 1 W at 2.24 Å, 1 Cu at 2.40 Å
O ×1 at 0.0548 0.4361 0.3462; neighbours 2 W at 1.81–2.22 Å, 1 Cu at 2.38 Å
O ×1 at 0.9023 0.8230 0.4418; neighbours 1 W at 1.85 Å, 2 Cu at 1.97 Å
O ×1 at 0.9010 0.3219 0.9428; neighbours 1 Mo at 1.84 Å, 2 Cu at 1.97 Å
O ×1 at 0.0975 0.1770 0.5582; neighbours 1 W at 1.85 Å, 2 Cu at 1.97 Å
O ×1 at 0.0980 0.6770 0.0572; neighbours 1 W at 1.86 Å, 2 Cu at 1.97 Å
Volume 264.3 Å³ per formula unit, formation energy -4008 kJ/mol

---

### NaVP2O7
Space group P2_1 (No. 4), 22 atoms in the conventional cell
Cell: a = 4.801 Å, b = 8.057 Å, c = 7.096 Å, β = 107.44 °
Na ×2 at 0.7173 0.4214 0.2424; neighbours 6 O at 2.30–2.57 Å
V ×2 at 0.7233 0.9955 0.2320; neighbours 6 O at 1.97–2.05 Å
P ×2 at 0.8889 0.6913 0.9921; neighbours 4 O at 1.51–1.61 Å
P ×2 at 0.7207 0.2610 0.6151; neighbours 4 O at 1.50–1.61 Å
O ×2 at 0.5452 0.8005 0.3214; neighbours 1 P at 1.51 Å, 1 V at 1.98 Å
O ×2 at 0.6494 0.1592 0.4302; neighbours 1 P at 1.50 Å, 1 V at 2.04 Å, 1 Na at 2.57 Å
O ×2 at 0.6630 0.5548 0.9477; neighbours 1 P at 1.51 Å, 1 V at 1.97 Å, 1 Na at 2.30 Å
O ×2 at 0.7635 0.8623 0.9958; neighbours 1 P at 1.51 Å, 1 V at 2.05 Å, 1 Na at 2.46 Å
O ×2 at 0.9079 0.1863 0.1350; neighbours 1 P at 1.51 Å, 1 V at 2.00 Å, 1 Na at 2.33 Å
O ×2 at 0.1055 0.9157 0.4037; neighbours 1 P at 1.53 Å, 1 V at 1.98 Å, 1 Na at 2.40 Å
O ×2 at 0.0728 0.6449 0.2160; neighbours 2 P at 1.61 Å, 1 Na at 2.53 Å
Volume 130.9 Å³ per formula unit, formation energy -2769 kJ/mol

---

### Th2Pt3Si3
Space group P4/mmm (No. 123), 8 atoms in the conventional cell
Cell: a = 2.910 Å, c = 20.436 Å
Th ×2 at 0.5000 0.5000 0.7533; neighbours 5 Pt at 2.77–4.02 Å, 1 Si at 2.88 Å, 8 Th at 2.91–4.12 Å
Si ×2 at 0.5000 0.5000 0.3874; neighbours 1 Pt at 2.30 Å, 1 Th at 2.88 Å
Si ×1 at 0.5000 0.5000 0.0000; neighbours 2 Pt at 2.27 Å
Pt ×2 at 0.5000 0.5000 0.1113; neighbours 1 Si at 2.27 Å, 5 Th at 2.77–4.02 Å, 4 Pt at 2.91 Å
Pt ×1 at 0.5000 0.5000 0.5000; neighbours 2 Si at 2.30 Å, 4 Pt at 2.91 Å
Volume 173.1 Å³ per formula unit, formation energy 507 kJ/mol

---

### Na2UI6
Space group Fmmm (No. 69), 36 atoms in the conventional cell
Cell: a = 9.824 Å, b = 12.396 Å, c = 15.309 Å
Na ×8 at 0.2500 0.2500 0.0000; neighbours 6 I at 3.15–3.31 Å
U ×4 at 0.5000 0.0000 0.5000; neighbours 6 I at 3.00 Å
I ×16 at 0.5000 0.6783 0.8676; neighbours 1 U at 3.00 Å, 2 Na at 3.31 Å
I ×8 at 0.3058 0.0000 0.0000; neighbours 1 U at 3.00 Å, 2 Na at 3.15 Å
Volume 466.1 Å³ per formula unit, formation energy -1049 kJ/mol

MoNi3 polymorphs (±0.6 kcal/mol)

1) R-3m, 48.3 Å³ per formula unit, relative energy 20.4 kcal/mol; a = 2.596 Å, c = 24.848 Å
   Ni (0.333, 0.667, 0.913): 9 Ni at 2.49–2.60 Å, 3 Mo at 2.62 Å
   Ni (0.667, 0.333, 0.833): 12 Ni at 2.49–2.60 Å
   Mo (0.333, 0.667, 0.667): 6 Mo at 2.60 Å, 6 Ni at 2.62 Å
2) Pmmn, 46.7 Å³ per formula unit, relative energy 0.0 kcal/mol; a = 4.203 Å, b = 5.015 Å, c = 4.435 Å; origin choice 2
   Ni (0.250, 0.002, 0.160): 8 Ni at 2.49–2.57 Å, 4 Mo at 2.53–2.58 Å
   Ni (0.250, 0.250, 0.667): 4 Mo at 2.51–2.54 Å, 8 Ni at 2.52–2.57 Å
   Mo (0.250, 0.750, 0.654): 12 Ni at 2.51–2.58 Å, 4 Mo at 3.55 Å